Crystal structure (computed, from a machine-learned potential, ±3 kJ/mol per atom)

### CuGdO3
Space group Pm-3m (No. 221), 5 atoms in the conventional cell
Cell: a = 3.752 Å
Gd ×1 at 0.5000 0.5000 0.5000
Cu ×1 at 0.0000 0.0000 0.0000
O ×3 at 0.0000 0.0000 0.5000
Volume 52.8 Å³ per formula unit, formation energy -1006 kJ/mol
Same arrangement of atoms: SrFeO3, RbCdO3, BiReO3, CsYbH3